# Relaxed crystal structure (calculated, from a machine-learned potential, ±3 kJ/mol per atom)

### MgW4O12
Space group Pmm2 (No. 25), 17 atoms in the conventional cell
Cell: a = 3.803 Å, b = 7.408 Å, c = 7.502 Å
Mg ×1 at 0.5000 0.5000 0.9934; neighbours 8 O at 2.30–2.58 Å
W ×2 at 0.0000 0.7515 0.2546; neighbours 6 O at 1.89–1.99 Å
W ×2 at 0.0000 0.2484 0.7448; neighbours 6 O at 1.87–2.00 Å
O ×2 at 0.5000 0.7411 0.2407; neighbours 2 W at 1.91 Å, 1 Mg at 2.58 Å
O ×2 at 0.5000 0.2613 0.7621; neighbours 2 W at 1.91 Å, 1 Mg at 2.48 Å
O ×2 at 0.0000 0.1970 0.5007; neighbours 2 W at 1.87 Å
O ×2 at 0.0000 0.3266 0.0000; neighbours 2 W at 1.99 Å, 2 Mg at 2.30 Å
O ×1 at 0.0000 0.0000 0.1989; neighbours 2 W at 1.89 Å
O ×1 at 0.0000 0.0000 0.8013; neighbours 2 W at 1.89 Å
O ×1 at 0.0000 0.5000 0.3048; neighbours 2 W at 1.90 Å
O ×1 at 0.0000 0.5000 0.6957; neighbours 2 W at 1.90 Å
Volume 211.3 Å³ per formula unit, formation energy -3669 kJ/mol